Relaxed crystal structures (calculated, ±0.05 eV per atom)

LiZr3H18N4F19
Space group P2_1/c (No. 14), 180 atoms in the conventional cell
Cell: a = 11.316 Å, b = 13.147 Å, c = 13.580 Å, β = 120.37 °
Li ×4 at 0.9915 0.8756 0.7431; neighbours 6 F at 1.93–2.15 Å
Zr ×4 at 0.8377 0.8762 0.2598; neighbours 8 F at 1.99–2.25 Å
Zr ×4 at 0.5153 0.6191 0.7476; neighbours 7 F at 2.01–2.12 Å
Zr ×4 at 0.1376 0.8746 0.2283; neighbours 7 F at 1.98–2.15 Å
H ×4 at 0.6195 0.3614 0.5231; neighbours 1 N at 1.02 Å
H ×4 at 0.5432 0.8594 0.4880; neighbours 1 N at 1.02 Å
H ×4 at 0.1815 0.4168 0.6284; neighbours 1 N at 1.02 Å
H ×4 at 0.2782 0.8958 0.8416; neighbours 1 N at 1.02 Å
H ×4 at 0.4383 0.4273 0.9011; neighbours 1 N at 1.03 Å
H ×4 at 0.2663 0.5756 0.1088; neighbours 1 N at 1.02 Å
H ×4 at 0.5585 0.4342 0.5890; neighbours 1 N at 1.02 Å
H ×4 at 0.8971 0.1328 0.0287; neighbours 1 F at 0.97 Å
H ×4 at 0.8408 0.1335 0.5149; neighbours 1 N at 1.03 Å
H ×4 at 0.1660 0.6687 0.1065; neighbours 1 N at 1.02 Å
H ×4 at 0.2963 0.8045 0.5845; neighbours 1 N at 1.03 Å
H ×4 at 0.4404 0.1992 0.3978; neighbours 1 N at 1.02 Å
H ×4 at 0.3087 0.0649 0.1001; neighbours 1 N at 1.03 Å
H ×4 at 0.8368 0.8798 0.9965; neighbours 1 N at 1.03 Å
H ×4 at 0.2702 0.3181 0.6249; neighbours 1 N at 1.02 Å
H ×4 at 0.5928 0.3121 0.6228; neighbours 1 N at 1.03 Å
H ×4 at 0.8769 0.6168 0.0153; neighbours 1 F at 0.97 Å
H ×4 at 0.6946 0.6397 0.1090; neighbours 1 N at 1.02 Å
N ×4 at 0.5910 0.8622 0.5750; neighbours 4 H at 1.02 Å
N ×4 at 0.7690 0.8875 0.9108; neighbours 4 H at 1.02 Å
N ×4 at 0.6237 0.3761 0.5987; neighbours 4 H at 1.02 Å
N ×4 at 0.2222 0.8566 0.5714; neighbours 4 H at 1.02 Å
F ×4 at 0.9376 0.3813 0.4457; neighbours 1 Zr at 2.07 Å
F ×4 at 0.8728 0.7296 0.2440; neighbours 1 Li at 1.93 Å, 1 Zr at 2.00 Å
F ×4 at 0.5585 0.4863 0.3785; neighbours 1 Zr at 2.02 Å
F ×4 at 0.8824 0.2765 0.7918; neighbours 1 Zr at 2.00 Å, 1 Li at 2.15 Å
F ×4 at 0.3063 0.6178 0.7012; neighbours 2 Zr at 2.12 Å
F ×4 at 0.3192 0.2132 0.7236; neighbours 2 Zr at 2.11–2.23 Å
F ×4 at 0.7000 0.3570 0.1177; neighbours 1 Zr at 1.98 Å
F ×4 at 0.1178 0.9756 0.7413; neighbours 1 Li at 1.95 Å, 1 Zr at 2.02 Å
F ×4 at 0.4796 0.2250 0.6434; neighbours 1 Zr at 2.01 Å
F ×4 at 0.1505 0.1037 0.4289; neighbours 1 H at 0.97 Å, 1 Li at 2.08 Å
F ×4 at 0.5698 0.2812 0.3862; neighbours 1 Zr at 2.04 Å
F ×4 at 0.1349 0.4730 0.7297; neighbours 1 Zr at 2.00 Å, 1 Li at 2.09 Å
F ×4 at 0.6925 0.9663 0.2928; neighbours 2 Zr at 2.10–2.25 Å
F ×4 at 0.0819 0.1200 0.8563; neighbours 2 Zr at 2.15–2.18 Å
F ×4 at 0.1291 0.8558 0.9145; neighbours 1 H at 0.97 Å, 1 Li at 2.06 Å
F ×4 at 0.4798 0.4812 0.1386; neighbours 1 Zr at 2.01 Å
F ×4 at 0.0607 0.6245 0.8413; neighbours 2 Zr at 2.11–2.18 Å
F ×4 at 0.0840 0.3649 0.0677; neighbours 1 Zr at 2.05 Å
F ×4 at 0.6678 0.6150 0.6080; neighbours 1 Zr at 1.99 Å
Volume 435.8 Å³ per formula unit, formation energy -96.58 eV per formula unit

Li9Co7O16
Space group C2/m (No. 12), 64 atoms in the conventional cell
Cell: a = 9.833 Å, b = 5.601 Å, c = 9.297 Å, β = 100.54 °
Li ×4 at 0.7500 0.2500 0.5000; neighbours 6 O at 2.05–2.11 Å
Li ×4 at 0.8766 0.0000 0.7487; neighbours 6 O at 1.98–2.09 Å
Li ×4 at 0.8792 0.5000 0.7437; neighbours 6 O at 2.05–2.13 Å
Li ×4 at 0.5000 0.2517 0.0000; neighbours 6 O at 2.07–2.09 Å
Li ×2 at 0.0000 0.5000 0.5000; neighbours 6 O at 1.99–2.02 Å
Co ×2 at 0.5000 0.5000 0.5000; neighbours 6 O at 1.87–1.91 Å
Co ×8 at 0.6256 0.2480 0.7472; neighbours 6 O at 1.87–1.93 Å
Co ×4 at 0.7497 0.0000 0.9998; neighbours 6 O at 1.90–1.92 Å
O ×8 at 0.5480 0.2646 0.3752; neighbours 2 Co at 1.87 Å, 4 Li at 1.98–2.11 Å
O ×4 at 0.6837 0.0000 0.6387; neighbours 2 Co at 1.87 Å, 4 Li at 1.98–2.09 Å
O ×4 at 0.6760 0.5000 0.6278; neighbours 3 Co at 1.91 Å, 3 Li at 2.05–2.09 Å
O ×8 at 0.8002 0.7490 0.8807; neighbours 3 Co at 1.90–1.93 Å, 3 Li at 2.07–2.13 Å
O ×4 at 0.9248 0.5000 0.1318; neighbours 3 Co at 1.91 Å, 3 Li at 2.06–2.09 Å
O ×4 at 0.9226 0.0000 0.1299; neighbours 3 Co at 1.90–1.93 Å, 3 Li at 2.08 Å
Volume 251.7 Å³ per formula unit, formation energy -55.85 eV per formula unit

Al2CrCl8
Space group Pca2_1 (No. 29), 44 atoms in the conventional cell
Cell: a = 14.850 Å, b = 5.979 Å, c = 12.741 Å
Al ×4 at 0.7390 0.8741 0.0918; neighbours 4 Cl at 2.08–2.19 Å
Al ×4 at 0.0087 0.6177 0.9083; neighbours 4 Cl at 2.08–2.19 Å
Cr ×4 at 0.8738 0.2461 0.9999; neighbours 6 Cl at 2.42–2.79 Å
Cl ×4 at 0.3738 0.0007 0.6695; neighbours 1 Al at 2.08 Å
Cl ×4 at 0.4950 0.9720 0.4099; neighbours 1 Al at 2.12 Å, 1 Cr at 2.79 Å
Cl ×4 at 0.2431 0.4802 0.0905; neighbours 1 Al at 2.12 Å, 1 Cr at 2.79 Å
Cl ×4 at 0.5065 0.4807 0.5666; neighbours 1 Al at 2.19 Å, 1 Cr at 2.42 Å
Cl ×4 at 0.3834 0.5209 0.8452; neighbours 1 Al at 2.19 Å, 1 Cr at 2.42 Å
Cl ×4 at 0.6355 0.0126 0.6544; neighbours 1 Al at 2.19 Å, 1 Cr at 2.42 Å
Cl ×4 at 0.7536 0.0126 0.9335; neighbours 1 Al at 2.19 Å, 1 Cr at 2.42 Å
Cl ×4 at 0.1216 0.4912 0.8313; neighbours 1 Al at 2.08 Å
Volume 282.8 Å³ per formula unit, formation energy -18.84 eV per formula unit

SrCuSi
Space group P-6m2 (No. 187), 3 atoms in the conventional cell
Cell: a = 4.104 Å, c = 4.619 Å
Sr ×1 at 0.6667 0.3333 0.5000; neighbours 6 Si at 3.31 Å, 6 Cu at 3.31 Å, 8 Sr at 4.10–4.62 Å
Cu ×1 at 0.0000 0.0000 0.0000; neighbours 3 Si at 2.37 Å, 6 Sr at 3.31 Å
Si ×1 at 0.3333 0.6667 0.0000; neighbours 3 Cu at 2.37 Å, 6 Sr at 3.31 Å
Volume 67.4 Å³ per formula unit, formation energy -0.95 eV per formula unit
Same arrangement of atoms: CaBeSi, SrCuGe, BaPdAs

Tm2Mo2C3
Space group C2/m (No. 12), 14 atoms in the conventional cell
Cell: a = 11.442 Å, b = 3.281 Å, c = 5.612 Å, β = 110.76 °
Tm ×4 at 0.3892 0.0000 0.6720; neighbours 5 C at 2.40–2.47 Å, 7 Mo at 3.12–3.42 Å, 6 Tm at 3.28–3.69 Å
Mo ×4 at 0.1542 0.0000 0.8301; neighbours 4 C at 2.06–2.16 Å, 4 Mo at 2.86–3.28 Å, 7 Tm at 3.12–3.42 Å
C ×4 at 0.2479 0.0000 0.2380; neighbours 3 Mo at 2.10–2.16 Å, 3 Tm at 2.40–2.44 Å
C ×2 at 0.5000 0.5000 0.5000; neighbours 2 Mo at 2.06 Å, 4 Tm at 2.47 Å
Volume 98.5 Å³ per formula unit, formation energy -3.19 eV per formula unit

Sr2Mg2La4RuO12
Space group I4/mmm (No. 139), 42 atoms in the conventional cell
Cell: a = 3.850 Å, c = 37.789 Å
Sr ×4 at 0.5000 0.5000 0.0482; neighbours 9 O at 2.33–2.73 Å
La ×4 at 0.0000 0.0000 0.2123; neighbours 9 O at 2.35–2.77 Å
La ×4 at 0.5000 0.5000 0.3789; neighbours 9 O at 2.50–2.75 Å
Mg ×4 at 0.5000 0.5000 0.1665; neighbours 6 O at 1.93–2.23 Å
Ru ×2 at 0.5000 0.5000 0.5000; neighbours 6 O at 1.93–2.08 Å
O ×4 at 0.0000 0.0000 0.2744; neighbours 1 Mg at 2.23 Å, 5 La at 2.35–2.77 Å
O ×4 at 0.5000 0.5000 0.4450; neighbours 1 Ru at 2.08 Å, 1 La at 2.50 Å, 4 Sr at 2.73 Å
O ×4 at 0.5000 0.5000 0.1099; neighbours 1 Mg at 2.14 Å, 1 Sr at 2.33 Å, 4 La at 2.75 Å
O ×8 at 0.0000 0.5000 0.1668; neighbours 2 Mg at 1.93 Å, 4 La at 2.58 Å
O ×4 at 0.5000 0.0000 0.0000; neighbours 2 Ru at 1.93 Å, 4 Sr at 2.65 Å
Volume 280.1 Å³ per formula unit, formation energy -65.23 eV per formula unit

PbSe
Space group R3m (No. 160), 6 atoms in the conventional cell
Cell: a = 4.308 Å, c = 10.555 Å
Pb ×3 at 0.6667 0.3333 0.3243; neighbours 6 Se at 3.04–3.06 Å
Se ×3 at 0.0000 0.0000 0.4895; neighbours 6 Pb at 3.04–3.06 Å
Volume 56.6 Å³ per formula unit, formation energy -1.01 eV per formula unit
Same arrangement of atoms: PbS

LaSeCl
Space group Pnma (No. 62), 12 atoms in the conventional cell
Cell: a = 7.562 Å, b = 4.320 Å, c = 9.048 Å
La ×4 at 0.7570 0.7500 0.8678; neighbours 4 Cl at 2.90–3.03 Å, 5 Se at 3.08–3.23 Å
Se ×4 at 0.9573 0.7500 0.1716; neighbours 5 La at 3.08–3.23 Å
Cl ×4 at 0.3659 0.7500 0.9401; neighbours 4 La at 2.90–3.03 Å
Volume 73.9 Å³ per formula unit, formation energy -7.63 eV per formula unit